## Crystal structures (calculated, ±0.05 eV per atom)

### Hf4GeSb7
Space group Pm (No. 6), 12 atoms in the conventional cell
Cell: a = 7.297 Å, b = 3.914 Å, c = 9.450 Å, β = 90.43 °
Hf ×1 at 0.7587 0.0000 0.3410; neighbours 8 Sb at 2.90–3.12 Å, 1 Ge at 3.06 Å, 4 Hf at 3.91–4.06 Å
Hf ×1 at 0.2655 0.0000 0.1676; neighbours 1 Ge at 2.80 Å, 8 Sb at 2.96–3.25 Å, 4 Hf at 3.91–4.06 Å
Hf ×1 at 0.2393 0.5000 0.6579; neighbours 2 Ge at 2.90 Å, 7 Sb at 2.91–3.06 Å, 4 Hf at 3.91–4.02 Å
Hf ×1 at 0.7414 0.5000 0.8353; neighbours 9 Sb at 2.94–3.23 Å, 4 Hf at 3.91–4.02 Å
Ge ×1 at 0.3664 0.0000 0.4543; neighbours 4 Sb at 2.77–3.02 Å, 4 Hf at 2.80–3.06 Å
Sb ×1 at 0.4351 0.0000 0.8502; neighbours 5 Hf at 2.98–3.25 Å, 2 Sb at 3.10 Å
Sb ×1 at 0.9309 0.0000 0.6438; neighbours 5 Hf at 2.98–3.12 Å, 2 Sb at 3.20 Å
Sb ×1 at 0.5690 0.5000 0.1497; neighbours 5 Hf at 2.96–3.23 Å, 2 Sb at 3.11 Å
Sb ×1 at 0.0764 0.5000 0.3581; neighbours 5 Hf at 3.00–3.06 Å, 2 Ge at 3.02 Å
Sb ×1 at 0.8712 0.0000 0.0475; neighbours 4 Sb at 2.89–3.11 Å, 4 Hf at 2.90–3.09 Å
Sb ×1 at 0.6107 0.5000 0.5403; neighbours 2 Ge at 2.77 Å, 4 Hf at 2.93 Å, 2 Sb at 3.20 Å
Sb ×1 at 0.1354 0.5000 0.9543; neighbours 4 Sb at 2.89–3.10 Å, 4 Hf at 2.91–3.08 Å
Volume 269.9 Å³ per formula unit, formation energy -6.88 eV per formula unit

### HgSnO3
Space group R32 (No. 155), 15 atoms in the conventional cell
Cell: a = 5.389 Å, c = 7.547 Å
Sn ×3 at 0.3333 0.6667 0.1667; neighbours 6 O at 2.05 Å
Hg ×3 at 0.3333 0.6667 0.6667; neighbours 3 O at 2.23 Å
O ×9 at 0.5864 0.0000 0.0000; neighbours 2 Sn at 2.05 Å, 1 Hg at 2.23 Å
Volume 63.3 Å³ per formula unit, formation energy -5.79 eV per formula unit
Same arrangement of atoms: HgZrO3, HgHfO3, HgRhO3

### CePd2Ge2
Space group I4/mmm (No. 139), 10 atoms in the conventional cell
Cell: a = 4.251 Å, c = 10.122 Å
Ce ×2 at 0.0000 0.0000 0.0000; neighbours 10 Ge at 3.25–3.84 Å, 8 Pd at 3.30 Å, 4 Ce at 4.25 Å
Ge ×4 at 0.5000 0.5000 0.1209; neighbours 1 Ge at 2.45 Å, 4 Pd at 2.50 Å, 5 Ce at 3.25–3.84 Å
Pd ×4 at 0.5000 0.0000 0.2500; neighbours 4 Ge at 2.50 Å, 4 Pd at 3.01 Å, 4 Ce at 3.30 Å
Volume 91.5 Å³ per formula unit, formation energy -4.68 eV per formula unit
Same arrangement of atoms: PrRu2P2, URu2Si2, NdCu2Ga2, NdPd2Ge2

### Na3Ba7Ti7Nb3O30
Space group P1 (No. 1), 50 atoms in the conventional cell
Cell: a = 4.021 Å, b = 7.929 Å, c = 19.832 Å, α = 89.93 °, β = 89.76 °, γ = 89.96 °
Ba ×1 at 0.0048 0.4967 0.9986; neighbours 12 O at 2.75–2.91 Å
Ba ×1 at 0.0062 0.4948 0.8028; neighbours 12 O at 2.75–2.92 Å
Ba ×1 at 0.0059 0.4998 0.6010; neighbours 12 O at 2.76–2.92 Å
Ba ×1 at 0.0057 0.9975 0.8025; neighbours 12 O at 2.73–2.92 Å
Ba ×1 at 0.0059 0.0011 0.6010; neighbours 12 O at 2.76–2.92 Å
Ba ×1 at 0.0082 0.4991 0.3999; neighbours 12 O at 2.75–2.91 Å
Ba ×1 at 0.0074 0.0058 0.4000; neighbours 12 O at 2.74–2.94 Å
Na ×1 at 0.0617 0.0010 0.9962; neighbours 10 O at 2.56–3.04 Å
Na ×1 at 0.0605 0.4989 0.2056; neighbours 9 O at 2.52–2.93 Å
Na ×1 at 0.0511 0.0237 0.2063; neighbours 9 O at 2.47–2.91 Å
Ti ×1 at 0.5234 0.2319 0.9066; neighbours 6 O at 1.84–2.19 Å
Ti ×1 at 0.5224 0.7423 0.7040; neighbours 6 O at 1.84–2.18 Å
Ti ×1 at 0.5207 0.2421 0.7045; neighbours 6 O at 1.86–2.17 Å
Ti ×1 at 0.5269 0.7449 0.9033; neighbours 6 O at 1.81–2.21 Å
Ti ×1 at 0.5212 0.2572 0.5025; neighbours 6 O at 1.86–2.17 Å
Ti ×1 at 0.5347 0.2586 0.2999; neighbours 6 O at 1.79–2.24 Å
Ti ×1 at 0.5221 0.7570 0.5029; neighbours 6 O at 1.85–2.18 Å
Nb ×1 at 0.5212 0.7557 0.2960; neighbours 6 O at 1.89–2.14 Å
Nb ×1 at 0.5218 0.2545 0.1056; neighbours 6 O at 1.86–2.16 Å
Nb ×1 at 0.5212 0.7631 0.1003; neighbours 6 O at 1.85–2.18 Å
O ×1 at 0.9794 0.2480 0.9009; neighbours 2 Ti at 1.84–2.19 Å, 1 Na at 2.74 Å, 3 Ba at 2.76–2.79 Å
O ×1 at 0.9818 0.2515 0.6996; neighbours 2 Ti at 1.86–2.17 Å, 4 Ba at 2.77–2.87 Å
O ×1 at 0.9767 0.7519 0.9012; neighbours 2 Ti at 1.81–2.21 Å, 1 Na at 2.75 Å, 3 Ba at 2.76–2.83 Å
O ×1 at 0.9804 0.7512 0.6999; neighbours 2 Ti at 1.84–2.18 Å, 4 Ba at 2.79–2.88 Å
O ×1 at 0.9851 0.2470 0.1003; neighbours 2 Nb at 1.87–2.16 Å, 3 Na at 2.76–2.91 Å, 1 Ba at 2.83 Å
O ×1 at 0.9811 0.7485 0.0991; neighbours 2 Nb at 1.85–2.18 Å, 1 Ba at 2.82 Å, 2 Na at 2.87–2.91 Å
O ×1 at 0.4849 0.2487 0.0002; neighbours 1 Ti at 1.87 Å, 1 Nb at 2.10 Å, 2 Na at 2.60–3.04 Å, 2 Ba at 2.76–2.87 Å
O ×1 at 0.4917 0.2502 0.7985; neighbours 2 Ti at 1.87–2.15 Å, 4 Ba at 2.75–2.88 Å
O ×1 at 0.4907 0.5063 0.9008; neighbours 2 Ti at 1.90–2.18 Å, 4 Ba at 2.75–2.84 Å
O ×1 at 0.4796 0.7485 0.0010; neighbours 1 Ti at 1.95 Å, 1 Nb at 1.98 Å, 1 Na at 2.62 Å, 2 Ba at 2.76–2.91 Å
O ×1 at 0.4903 0.5044 0.6995; neighbours 2 Ti at 1.89–2.09 Å, 4 Ba at 2.76–2.92 Å
O ×1 at 0.4910 0.4963 0.4978; neighbours 2 Ti at 1.90–2.07 Å, 4 Ba at 2.75–2.92 Å
O ×1 at 0.4897 0.9965 0.2961; neighbours 1 Nb at 1.91 Å, 1 Ti at 2.09 Å, 2 Na at 2.52–2.88 Å, 2 Ba at 2.82–2.94 Å
O ×1 at 0.4906 0.7515 0.7993; neighbours 2 Ti at 1.90–2.07 Å, 4 Ba at 2.76–2.91 Å
O ×1 at 0.4915 0.7498 0.5975; neighbours 2 Ti at 1.88–2.12 Å, 4 Ba at 2.78–2.87 Å
O ×1 at 0.4856 0.0008 0.8996; neighbours 2 Ti at 1.84–2.04 Å, 2 Na at 2.56–3.01 Å, 2 Ba at 2.73–2.84 Å
O ×1 at 0.4904 0.0034 0.6992; neighbours 2 Ti at 1.90–2.08 Å, 4 Ba at 2.76–2.92 Å
O ×1 at 0.4919 0.2500 0.5972; neighbours 2 Ti at 1.88–2.13 Å, 4 Ba at 2.78–2.86 Å
O ×1 at 0.4927 0.2475 0.3964; neighbours 2 Ti at 1.92–2.11 Å, 4 Ba at 2.74–2.88 Å
O ×1 at 0.4896 0.4985 0.2978; neighbours 1 Ti at 1.91 Å, 1 Nb at 2.04 Å, 2 Na at 2.52–2.93 Å, 2 Ba at 2.80–2.91 Å
O ×1 at 0.4813 0.4966 0.0981; neighbours 2 Nb at 1.93–2.12 Å, 1 Na at 2.72 Å, 2 Ba at 2.76–2.88 Å
O ×1 at 0.4899 0.7487 0.3957; neighbours 1 Nb at 1.98 Å, 1 Ti at 2.13 Å, 4 Ba at 2.77–2.92 Å
O ×1 at 0.4692 0.7420 0.1975; neighbours 2 Nb at 1.95–1.97 Å, 2 Na at 2.54–2.80 Å
O ×1 at 0.4909 0.9956 0.4979; neighbours 2 Ti at 1.90–2.08 Å, 4 Ba at 2.76–2.92 Å
O ×1 at 0.4773 0.2473 0.1990; neighbours 1 Nb at 1.86 Å, 1 Ti at 2.02 Å, 3 Na at 2.47–2.91 Å
O ×1 at 0.4710 0.9990 0.1004; neighbours 2 Nb at 1.88–2.04 Å, 2 Na at 2.65–2.70 Å
O ×1 at 0.9826 0.2485 0.4986; neighbours 2 Ti at 1.86–2.17 Å, 4 Ba at 2.75–2.85 Å
O ×1 at 0.9787 0.2491 0.2971; neighbours 2 Ti at 1.79–2.24 Å, 2 Na at 2.56–2.70 Å, 2 Ba at 2.81–2.85 Å
O ×1 at 0.9809 0.7485 0.4980; neighbours 2 Ti at 1.85–2.18 Å, 4 Ba at 2.78–2.86 Å
O ×1 at 0.9903 0.7485 0.2965; neighbours 2 Nb at 1.89–2.14 Å, 2 Na at 2.69–2.83 Å, 2 Ba at 2.85–2.90 Å
Volume 632.4 Å³ per formula unit, formation energy -160.83 eV per formula unit

### Pr5AgSn3
Space group P6_3/mcm (No. 193), 18 atoms in the conventional cell
Cell: a = 9.480 Å, c = 6.677 Å
Pr ×6 at 0.0000 0.7233 0.2500; neighbours 2 Ag at 3.11 Å, 5 Sn at 3.21–3.47 Å, 10 Pr at 3.84–4.54 Å
Pr ×4 at 0.6667 0.3333 0.0000; neighbours 8 Pr at 3.34–3.84 Å, 6 Sn at 3.41 Å
Ag ×2 at 0.0000 0.0000 0.0000; neighbours 6 Pr at 3.11 Å, 2 Ag at 3.34 Å
Sn ×6 at 0.0000 0.3780 0.2500; neighbours 9 Pr at 3.21–3.47 Å
Volume 259.8 Å³ per formula unit, formation energy -6.94 eV per formula unit
Same arrangement of atoms: Er5CuPb3, Zr5FeSb3, La5CrPb3, Zr5NiSb3

### Li2Mn3O6
Space group P1 (No. 1), 66 atoms in the conventional cell
Cell: a = 6.431 Å, b = 6.463 Å, c = 15.613 Å, α = 83.24 °, β = 84.56 °, γ = 82.08 °
Li: neighbours 5 to 6 O at 2.03–2.36 Å
Mn: neighbours 6 O at 1.86–2.33 Å, 0 to 1 Mn at 2.77–2.80 Å
O: neighbours 3 Mn at 1.86–2.33 Å, 1 to 3 Li at 2.03–2.36 Å
Volume 106.0 Å³ per formula unit, formation energy -22.81 eV per formula unit

## Crystal structures (±1.5 kcal/mol per atom)

### Cs2AlAuCl6
Space group Fm-3m (No. 225), 40 atoms in the conventional cell
Cell: a = 10.124 Å
Cs ×8 at 0.2500 0.7500 0.2500; neighbours 12 Cl at 3.58 Å
Al ×4 at 0.0000 0.5000 0.5000; neighbours 6 Cl at 2.33 Å
Au ×4 at 0.5000 0.0000 0.0000; neighbours 6 Cl at 2.73 Å
Cl ×24 at 0.2303 0.0000 0.0000; neighbours 1 Al at 2.33 Å, 1 Au at 2.73 Å, 4 Cs at 3.58 Å
Volume 259.4 Å³ per formula unit, formation energy -387 kcal/mol

### Fe2Ta9S6
Space group P-62m (No. 189), 34 atoms in the conventional cell
Cell: a = 10.297 Å, c = 6.573 Å
Ta ×6 at 0.7868 0.5274 0.5000; neighbours 3 S at 2.42–2.56 Å, 2 Fe at 2.55 Å
Ta ×6 at 0.7371 0.1897 0.0000; neighbours 3 S at 2.39–2.50 Å, 2 Fe at 2.41 Å
Ta ×6 at 0.4581 0.0000 0.2523; neighbours 3 S at 2.50–2.54 Å
Fe ×4 at 0.6667 0.3333 0.7827; neighbours 6 Ta at 2.41–2.55 Å, 1 Fe at 2.86 Å
S ×6 at 0.7044 0.0000 0.2637; neighbours 5 Ta at 2.50–2.56 Å
S ×3 at 0.0000 0.2739 0.0000; neighbours 4 Ta at 2.39–2.52 Å
S ×3 at 0.0000 0.2738 0.5000; neighbours 4 Ta at 2.42–2.50 Å
Volume 301.8 Å³ per formula unit, formation energy -323 kcal/mol

### Ho2Rh3Sn5
Space group Cmc2_1 (No. 36), 40 atoms in the conventional cell
Cell: a = 4.372 Å, b = 26.015 Å, c = 7.120 Å
Ho ×4 at 0.0000 0.8280 0.7392; neighbours 11 Sn at 3.12–4.00 Å, 7 Rh at 3.18–3.84 Å, 2 Ho at 4.37 Å
Ho ×4 at 0.0000 0.5237 0.7649; neighbours 6 Rh at 2.81–3.82 Å, 8 Sn at 3.09–3.33 Å, 4 Ho at 3.77–4.37 Å
Sn ×4 at 0.5000 0.6202 0.7686; neighbours 4 Rh at 2.69–2.84 Å, 3 Sn at 3.03–3.37 Å, 4 Ho at 3.33–4.00 Å
Sn ×4 at 0.5000 0.7942 0.4484; neighbours 4 Rh at 2.63–2.74 Å, 5 Sn at 3.05–3.37 Å, 3 Ho at 3.14–3.51 Å
Sn ×4 at 0.5000 0.9028 0.8918; neighbours 3 Rh at 2.59–2.67 Å, 3 Sn at 3.05–3.27 Å, 4 Ho at 3.12–3.27 Å
Sn ×4 at 0.5000 0.5476 0.1016; neighbours 4 Rh at 2.68–2.74 Å, 3 Sn at 3.03–3.27 Å, 5 Ho at 3.09–3.38 Å
Sn ×4 at 0.0000 0.7090 0.5205; neighbours 3 Rh at 2.68–2.70 Å, 4 Sn at 3.05–3.15 Å, 3 Ho at 3.12–3.46 Å
Rh ×4 at 0.0000 0.9495 0.9854; neighbours 5 Sn at 2.59–2.73 Å, 5 Ho at 3.04–3.62 Å
Rh ×4 at 0.5000 0.7232 0.7329; neighbours 7 Sn at 2.68–2.74 Å, 4 Ho at 3.49–3.84 Å
Rh ×4 at 0.0000 0.6067 0.0187; neighbours 6 Sn at 2.63–2.84 Å, 4 Ho at 2.81–3.82 Å
Volume 202.4 Å³ per formula unit, formation energy -186 kcal/mol

### UCo4Sn
Space group F-43m (No. 216), 24 atoms in the conventional cell
Cell: a = 6.983 Å
U ×4 at 0.2500 0.7500 0.7500; neighbours 12 Co at 2.90 Å, 4 Sn at 3.02 Å
Co ×16 at 0.8737 0.3737 0.1263; neighbours 6 Co at 2.44–2.49 Å, 3 Sn at 2.89 Å, 3 U at 2.90 Å
Sn ×4 at 0.0000 0.0000 0.0000; neighbours 12 Co at 2.89 Å, 4 U at 3.02 Å
Volume 85.1 Å³ per formula unit, formation energy -23 kcal/mol

### Be4CuSi
Space group F-43m (No. 216), 24 atoms in the conventional cell
Cell: a = 6.102 Å
Be ×16 at 0.8750 0.3750 0.1250; neighbours 6 Be at 2.16 Å, 3 Si at 2.53 Å, 3 Cu at 2.53 Å
Cu ×4 at 0.2500 0.7500 0.7500; neighbours 12 Be at 2.53 Å, 4 Si at 2.64 Å
Si ×4 at 0.5000 0.0000 0.5000; neighbours 12 Be at 2.53 Å, 4 Cu at 2.64 Å
Volume 56.8 Å³ per formula unit, formation energy 20 kcal/mol

### Na9Ca5Ta7Si9S9O72
Space group P1 (No. 1), 111 atoms in the conventional cell
Cell: a = 8.832 Å, b = 8.865 Å, c = 22.622 Å, α = 90.21 °, β = 91.17 °, γ = 119.81 °
Na: neighbours 5 to 8 O at 2.21–3.01 Å
Ca: neighbours 6 O at 2.15–2.52 Å
Ta: neighbours 6 O at 1.82–2.35 Å
Si: neighbours 4 O at 1.54–1.80 Å
S: neighbours 4 O at 1.42–1.52 Å
O: neighbours 0 to 1 Si at 1.54–1.80 Å, 0 to 1 Ca at 2.15–2.52 Å, 0 to 2 Na at 2.21–3.01 Å, 0 to 1 S at 1.42–1.52 Å, 0 to 1 Ta at 1.82–2.35 Å
Volume 1536.4 Å³ per formula unit, formation energy -6421 kcal/mol

### YCl3O6
Space group P1 (No. 1), 20 atoms in the conventional cell
Cell: a = 6.188 Å, b = 7.778 Å, c = 8.276 Å, α = 82.04 °, β = 72.49 °, γ = 81.35 °
Y ×1 at 0.9789 0.4705 0.7873; neighbours 5 O at 2.17–2.27 Å, 6 Cl at 2.94–3.45 Å
Y ×1 at 0.0288 0.5388 0.2488; neighbours 5 O at 2.11–2.28 Å, 6 Cl at 2.94–3.54 Å
Cl ×1 at 0.4890 0.6320 0.6860; neighbours 2 O at 1.56 Å, 2 Y at 3.40 Å
Cl ×1 at 0.5317 0.3319 0.3173; neighbours 2 O at 1.56 Å, 2 Y at 3.45–3.54 Å
Cl ×1 at 0.9778 0.2042 0.5324; neighbours 1 O at 1.69 Å, 2 Y at 3.16–3.24 Å
Cl ×1 at 0.0035 0.8107 0.5562; neighbours 1 O at 1.64 Å, 2 Y at 3.04–3.48 Å
Cl ×1 at 0.1063 0.2305 0.0603; neighbours 1 O at 1.68 Å, 2 Y at 2.94 Å
Cl ×1 at 0.9672 0.8576 0.9498; neighbours 1 O at 1.69 Å, 2 Y at 3.32–3.45 Å
O ×1 at 0.9162 0.2294 0.9524; neighbours 1 Cl at 1.68 Å, 1 Y at 2.17 Å
O ×1 at 0.0176 0.6369 0.9779; neighbours 1 Cl at 1.69 Å, 2 Y at 2.26–2.28 Å
O ×1 at 0.9877 0.4218 0.5233; neighbours 1 Cl at 1.69 Å, 2 Y at 2.25–2.28 Å
O ×1 at 0.0375 0.7628 0.3624; neighbours 1 Cl at 1.64 Å, 1 Y at 2.11 Å
O ×1 at 0.4264 0.0701 0.6914; neighbours 1 O at 1.21 Å
O ×1 at 0.5389 0.9005 0.3318; neighbours 1 O at 1.21 Å
O ×1 at 0.5218 0.0209 0.7998; neighbours 1 O at 1.21 Å
O ×1 at 0.4545 0.9530 0.2177; neighbours 1 O at 1.21 Å
O ×1 at 0.6104 0.5782 0.8295; neighbours 1 Cl at 1.57 Å, 1 Y at 2.25 Å
O ×1 at 0.3744 0.3857 0.1978; neighbours 1 Cl at 1.56 Å, 1 Y at 2.24 Å
O ×1 at 0.3600 0.4778 0.6751; neighbours 1 Cl at 1.56 Å, 1 Y at 2.27 Å
O ×1 at 0.6714 0.4869 0.3026; neighbours 1 Cl at 1.56 Å, 1 Y at 2.21 Å
Volume 186.9 Å³ per formula unit, formation energy -201 kcal/mol

### Nd2Mo6H38TeO43
Space group P1 (No. 1), 90 atoms in the conventional cell
Cell: a = 9.440 Å, b = 10.030 Å, c = 10.415 Å, α = 96.10 °, β = 104.82 °, γ = 112.45 °
Nd: neighbours 9 O at 2.42–2.60 Å
Te: neighbours 6 O at 1.91–1.93 Å
Mo: neighbours 6 O at 1.70–2.31 Å
H: neighbours 1 O at 0.96–0.98 Å
O: neighbours 0 to 2 H at 0.96–0.98 Å, 0 to 1 Nd at 2.42–2.60 Å, 0 to 2 Mo at 1.70–2.31 Å, 0 to 1 Te at 1.91–1.93 Å
Volume 857.8 Å³ per formula unit, formation energy -3153 kcal/mol